## Crystal structure (calculated, from a machine-learned potential, ±0.05 eV/atom)

### Mg14CuBi
Space group P-6m2 (No. 187), 16 atoms in the conventional cell
Cell: a = 6.307 Å, c = 10.244 Å
Mg ×3; neighbours 10 Mg at 3.04–3.21 Å, 2 Cu at 3.15 Å
Mg ×3; neighbours 10 Mg at 3.13–3.27 Å, 2 Bi at 3.15 Å
Mg ×6; neighbours 1 Cu at 3.01 Å, 10 Mg at 3.04–3.27 Å, 1 Bi at 3.25 Å
Mg ×2; neighbours 12 Mg at 3.13–3.16 Å
Cu ×1; neighbours 12 Mg at 3.01–3.15 Å
Bi ×1; neighbours 12 Mg at 3.15–3.25 Å
Volume 352.9 Å³ per formula unit, formation energy 0.001 eV/atom